Crystal structures (computed, ±0.05 eV/atom)

CaCuP2O7
Space group P-1 (No. 2), 22 atoms in the conventional cell
Cell: a = 6.150 Å, b = 6.359 Å, c = 6.947 Å, α = 82.28 °, β = 89.15 °, γ = 68.16 °
Ca ×2 at 0.2829 0.7334 0.6263; neighbours 9 O at 2.30–3.13 Å
Cu ×2 at 0.2720 0.1117 0.1635; neighbours 5 O at 1.94–2.37 Å
P ×2 at 0.1644 0.6486 0.1206; neighbours 4 O at 1.51–1.61 Å
P ×2 at 0.2419 0.2234 0.6283; neighbours 4 O at 1.49–1.58 Å
O ×2 at 0.0583 0.7524 0.9162; neighbours 1 P at 1.53 Å, 1 Cu at 1.94 Å, 1 Ca at 2.42 Å
O ×2 at 0.2519 0.8029 0.2156; neighbours 1 P at 1.51 Å, 1 Cu at 2.00 Å, 1 Ca at 2.83 Å
O ×2 at 0.3378 0.4044 0.1271; neighbours 1 P at 1.52 Å, 1 Cu at 2.03 Å, 1 Ca at 2.71 Å
O ×2 at 0.6372 0.6242 0.4602; neighbours 1 P at 1.49 Å, 2 Ca at 2.30–2.36 Å
O ×2 at 0.1280 0.1371 0.4811; neighbours 1 P at 1.52 Å, 1 Cu at 2.37 Å, 2 Ca at 2.44 Å
O ×2 at 0.0462 0.3806 0.7530; neighbours 2 P at 1.58–1.61 Å, 1 Ca at 3.13 Å
O ×2 at 0.6045 0.9846 0.2316; neighbours 1 P at 1.53 Å, 1 Cu at 1.94 Å, 1 Ca at 2.47 Å
Volume 124.8 Å³ per formula unit, formation energy -2.548 eV/atom

EuGa2As2
Space group P2/m (No. 10), 20 atoms in the conventional cell
Cell: a = 9.502 Å, b = 4.021 Å, c = 12.400 Å, β = 95.48 °
Eu ×2 at 0.8000 0.0000 0.2234; neighbours 6 As at 3.10–3.16 Å, 2 Ga at 3.84 Å, 6 Eu at 4.02–4.28 Å
Eu ×1 at 0.5000 0.5000 0.0000; neighbours 6 As at 3.02–3.08 Å, 6 Ga at 3.60–3.87 Å, 6 Eu at 4.02–4.28 Å
Eu ×1 at 0.0000 0.5000 0.5000; neighbours 6 As at 3.03–3.08 Å, 6 Ga at 3.60–3.78 Å, 6 Eu at 4.02–4.26 Å
Ga ×2 at 0.6013 0.5000 0.4459; neighbours 1 Ga at 2.45 Å, 3 As at 2.50 Å, 1 Eu at 3.78 Å
Ga ×2 at 0.1085 0.5000 0.0627; neighbours 1 Ga at 2.46 Å, 3 As at 2.53 Å, 1 Eu at 3.87 Å
Ga ×2 at 0.1952 0.0000 0.3246; neighbours 1 Ga at 2.41 Å, 3 As at 2.50–2.54 Å, 3 Eu at 3.60–3.84 Å
Ga ×2 at 0.3952 0.0000 0.2194; neighbours 1 Ga at 2.41 Å, 3 As at 2.52–2.54 Å, 3 Eu at 3.60–3.84 Å
As ×2 at 0.7381 0.0000 0.9681; neighbours 3 Ga at 2.53 Å, 3 Eu at 3.08–3.16 Å
As ×2 at 0.0489 0.5000 0.2580; neighbours 3 Ga at 2.54 Å, 3 Eu at 3.08–3.10 Å
As ×2 at 0.7600 0.0000 0.4737; neighbours 3 Ga at 2.50–2.52 Å, 3 Eu at 3.03–3.16 Å
As ×2 at 0.5542 0.5000 0.2439; neighbours 3 Ga at 2.50 Å, 3 Eu at 3.02–3.11 Å
Volume 117.9 Å³ per formula unit, formation energy -0.782 eV/atom

Y2MoTe3O12
Space group Pnma (No. 62), 72 atoms in the conventional cell
Cell: a = 17.345 Å, b = 11.075 Å, c = 5.183 Å
Y ×8 at 0.0611 0.5777 0.7468; neighbours 8 O at 2.22–2.46 Å
Te ×4 at 0.9521 0.7500 0.2201; neighbours 3 O at 1.88–1.91 Å
Te ×8 at 0.1700 0.4132 0.2287; neighbours 3 O at 1.83–1.99 Å
Mo ×4 at 0.1767 0.7500 0.2327; neighbours 5 O at 1.72–2.72 Å
O ×4 at 0.0376 0.7500 0.9891; neighbours 1 Te at 1.91 Å, 2 Y at 2.32 Å, 1 Mo at 2.72 Å
O ×8 at 0.9891 0.6153 0.4022; neighbours 1 Te at 1.88 Å, 2 Y at 2.22–2.43 Å
O ×8 at 0.0708 0.4369 0.0836; neighbours 1 Te at 1.90 Å, 2 Y at 2.35–2.46 Å
O ×8 at 0.1714 0.6178 0.0336; neighbours 1 Mo at 1.79 Å, 1 Y at 2.46 Å
O ×8 at 0.1597 0.4887 0.5410; neighbours 1 Te at 1.83 Å, 1 Y at 2.24 Å
O ×4 at 0.1407 0.2500 0.3539; neighbours 2 Te at 1.99 Å
O ×4 at 0.1190 0.7500 0.5215; neighbours 1 Mo at 1.80 Å, 2 Y at 2.45 Å
O ×4 at 0.2696 0.7500 0.3474; neighbours 1 Mo at 1.72 Å
Volume 248.9 Å³ per formula unit, formation energy -2.240 eV/atom

KWH8N2O3F3
Space group Fmm2 (No. 42), 72 atoms in the conventional cell
Cell: a = 8.868 Å, b = 8.900 Å, c = 8.993 Å
K ×4 at 0.0000 0.5000 0.9902; neighbours 3 F at 2.47–2.49 Å, 3 O at 2.65–2.67 Å
H ×16 at 0.6592 0.7707 0.6990; neighbours 1 N at 1.02 Å
H ×16 at 0.7709 0.8444 0.8306; neighbours 1 N at 1.04 Å
W ×4 at 0.0000 0.5000 0.5006; neighbours 3 O at 1.75–1.83 Å, 3 F at 1.97–2.12 Å
N ×8 at 0.7500 0.7500 0.7652; neighbours 4 H at 1.02–1.04 Å
O ×8 at 0.7011 0.5000 0.9566; neighbours 1 W at 1.83 Å, 1 K at 2.67 Å
O ×4 at 0.0000 0.5000 0.6957; neighbours 1 W at 1.75 Å, 1 K at 2.65 Å
F ×8 at 0.0000 0.7793 0.9932; neighbours 1 W at 1.97 Å, 1 K at 2.49 Å
F ×4 at 0.5000 0.5000 0.7647; neighbours 1 W at 2.12 Å, 1 K at 2.47 Å
Volume 177.5 Å³ per formula unit, formation energy -1.389 eV/atom

Li2Cr3Fe2O12
Space group Pbcn (No. 60), 76 atoms in the conventional cell
Cell: a = 12.434 Å, b = 9.006 Å, c = 8.953 Å
Li ×8 at 0.8110 0.2172 0.2748; neighbours 4 O at 1.91–1.99 Å
Cr ×4 at 0.0000 0.4609 0.2500; neighbours 4 O at 1.63–1.67 Å
Cr ×8 at 0.8547 0.1019 0.6040; neighbours 4 O at 1.66–1.70 Å
Fe ×8 at 0.8815 0.2450 0.9662; neighbours 6 O at 1.94–2.05 Å
O ×8 at 0.9789 0.1529 0.5591; neighbours 1 Cr at 1.66 Å, 1 Fe at 1.94 Å
O ×8 at 0.9369 0.5635 0.3717; neighbours 1 Cr at 1.63 Å, 1 Fe at 2.04 Å
O ×8 at 0.9102 0.3517 0.1646; neighbours 1 Cr at 1.67 Å, 1 Li at 1.99 Å, 1 Fe at 2.05 Å
O ×8 at 0.8395 0.0855 0.1072; neighbours 1 Cr at 1.70 Å, 1 Li at 1.95 Å, 1 Fe at 1.98 Å
O ×8 at 0.8254 0.1708 0.7750; neighbours 1 Cr at 1.69 Å, 1 Fe at 1.97 Å, 1 Li at 1.97 Å
O ×8 at 0.7692 0.8290 0.9753; neighbours 1 Cr at 1.69 Å, 1 Li at 1.91 Å, 1 Fe at 2.02 Å
Volume 250.6 Å³ per formula unit, formation energy -1.791 eV/atom

Sr2MgH8O6
Space group Cm (No. 8), 34 atoms in the conventional cell
Cell: a = 18.712 Å, b = 3.627 Å, c = 6.136 Å, β = 96.23 °
Sr ×2 at 0.4179 0.5000 0.3680; neighbours 7 O at 2.53–2.74 Å
Sr ×2 at 0.0868 0.0000 0.7141; neighbours 5 O at 2.48–2.58 Å
Mg ×2 at 0.2327 0.0000 0.4066; neighbours 2 O at 1.99–2.15 Å
H ×4 at 0.4371 0.2879 0.8917; neighbours 1 O at 1.00 Å
H ×4 at 0.2144 0.2084 0.0081; neighbours 1 O at 0.99 Å
H ×2 at 0.3510 0.0000 0.0270; neighbours 1 O at 0.97 Å
H ×2 at 0.1343 0.5000 0.1086; neighbours 1 O at 0.97 Å
H ×2 at 0.3441 0.0000 0.6550; neighbours 1 O at 0.96 Å
H ×2 at 0.0518 0.5000 0.3685; neighbours 1 O at 0.97 Å
O ×2 at 0.4565 0.5000 0.8118; neighbours 2 H at 1.00 Å, 2 Sr at 2.57–2.74 Å
O ×2 at 0.2452 0.0000 0.0626; neighbours 2 H at 0.99 Å, 1 Mg at 2.15 Å
O ×2 at 0.4028 0.0000 0.0618; neighbours 1 H at 0.97 Å, 2 Sr at 2.60 Å
O ×2 at 0.1410 0.5000 0.9536; neighbours 1 H at 0.97 Å, 2 Sr at 2.48 Å
O ×2 at 0.3381 0.0000 0.4971; neighbours 1 H at 0.96 Å, 1 Mg at 1.99 Å, 2 Sr at 2.53 Å
O ×2 at 0.5180 0.0000 0.4775; neighbours 1 H at 0.97 Å, 4 Sr at 2.58–2.64 Å
Volume 207.0 Å³ per formula unit, formation energy -1.533 eV/atom

Na2Ti2H2Si2O9
Space group P1 (No. 1), 68 atoms in the conventional cell
Cell: a = 8.718 Å, b = 8.850 Å, c = 11.497 Å, α = 92.39 °, β = 99.16 °, γ = 105.40 °
Na: neighbours 0 to 1 H at 2.38 Å, 7 O at 2.25–2.99 Å
Ti: neighbours 5 to 6 O at 1.76–2.21 Å, 0 to 1 Ti at 2.85 Å
Si: neighbours 4 O at 1.59–1.67 Å
H: neighbours 0 to 1 Na at 2.38 Å
O: neighbours 0 to 2 Si at 1.59–1.67 Å, 1 to 2 Na at 2.25–2.99 Å, 0 to 2 Ti at 1.76–2.21 Å
Volume 210.3 Å³ per formula unit, formation energy -2.655 eV/atom

MgFe6O6F6
Space group Pm (No. 6), 19 atoms in the conventional cell
Cell: a = 5.014 Å, b = 3.005 Å, c = 14.023 Å, β = 93.46 °
Mg ×1 at 0.1002 0.5000 0.8427; neighbours 3 O at 1.96–2.12 Å, 3 F at 1.97 Å
Fe ×1 at 0.8969 0.0000 0.0362; neighbours 5 O at 1.87–2.05 Å
Fe ×1 at 0.9561 0.0000 0.3387; neighbours 1 O at 1.97 Å, 5 F at 2.07–2.10 Å
Fe ×1 at 0.9978 0.0000 0.6428; neighbours 3 O at 1.86–1.94 Å, 3 F at 2.01–2.33 Å
Fe ×1 at 0.4280 0.5000 0.1626; neighbours 3 O at 1.87–1.91 Å, 3 F at 2.09–2.11 Å
Fe ×1 at 0.5362 0.5000 0.4885; neighbours 3 O at 1.86–1.99 Å, 3 F at 2.04–2.17 Å
Fe ×1 at 0.6175 0.5000 0.8165; neighbours 3 O at 1.95–2.08 Å, 3 F at 2.06–2.25 Å
O ×1 at 0.8199 0.5000 0.5939; neighbours 3 Fe at 1.86–1.99 Å
O ×1 at 0.8293 0.5000 0.9378; neighbours 3 Fe at 1.95–2.05 Å, 1 Mg at 1.96 Å
O ×1 at 0.5883 0.0000 0.1044; neighbours 3 Fe at 1.87–1.91 Å
O ×1 at 0.8672 0.0000 0.7702; neighbours 3 Fe at 1.94–2.08 Å, 2 Mg at 2.12 Å
O ×1 at 0.6730 0.0000 0.4297; neighbours 3 Fe at 1.86–1.97 Å
O ×1 at 0.1017 0.5000 0.0905; neighbours 3 Fe at 1.87–1.95 Å
F ×1 at 0.7544 0.5000 0.2626; neighbours 3 Fe at 2.07–2.09 Å
F ×1 at 0.2705 0.0000 0.2493; neighbours 3 Fe at 2.07–2.11 Å
F ×1 at 0.3221 0.0000 0.5654; neighbours 3 Fe at 2.01–2.17 Å
F ×1 at 0.3416 0.0000 0.8785; neighbours 2 Mg at 1.97 Å, 2 Fe at 2.25 Å
F ×1 at 0.1806 0.5000 0.4103; neighbours 3 Fe at 2.04–2.10 Å
F ×1 at 0.2881 0.5000 0.7219; neighbours 1 Mg at 1.99 Å, 3 Fe at 2.06–2.33 Å
Volume 210.9 Å³ per formula unit, formation energy -2.139 eV/atom

Crystal structures (±0.05 eV per atom)

LiBi3O6
Space group P1 (No. 1), 40 atoms in the conventional cell
Cell: a = 9.012 Å, b = 9.037 Å, c = 9.273 Å, α = 111.34 °, β = 111.26 °, γ = 104.23 °
Li ×1 at 0.0476 0.5342 0.0532
Li ×1 at 0.5033 0.4900 0.4777
Li ×1 at 0.0034 0.9944 0.4744
Li ×1 at 0.4040 0.9465 0.0238
Bi ×1 at 0.2622 0.2953 0.0622
Bi ×1 at 0.9574 0.2537 0.2394
Bi ×1 at 0.5164 0.7368 0.2711
Bi ×1 at 0.8360 0.5799 0.2727
Bi ×1 at 0.1831 0.0059 0.2200
Bi ×1 at 0.2932 0.8062 0.5650
Bi ×1 at 0.6723 0.1926 0.4225
Bi ×1 at 0.1609 0.4033 0.7246
Bi ×1 at 0.7828 0.0139 0.7549
Bi ×1 at 0.9918 0.7141 0.7453
Bi ×1 at 0.4820 0.2599 0.7386
Bi ×1 at 0.7338 0.7163 0.9505
O ×1 at 0.2018 0.0193 0.9878
O ×1 at 0.6638 0.1284 0.1883
O ×1 at 0.5207 0.4597 0.2528
O ×1 at 0.8989 0.0049 0.0467
O ×1 at 0.4761 0.7602 0.4821
O ×1 at 0.8533 0.7961 0.2375
O ×1 at 0.0899 0.6265 0.2978
O ×1 at 0.7980 0.0873 0.5534
O ×1 at 0.9877 0.7974 0.5641
O ×1 at 0.4277 0.9509 0.2519
O ×1 at 0.2377 0.2992 0.2794
O ×1 at 0.2287 0.7027 0.8083
O ×1 at 0.5451 0.2943 0.5428
O ×1 at 0.2940 0.2359 0.8365
O ×1 at 0.8902 0.4412 0.5510
O ×1 at 0.2726 0.0210 0.5246
O ×1 at 0.0500 0.2006 0.4448
O ×1 at 0.2701 0.5420 0.0652
O ×1 at 0.5914 0.0954 0.7963
O ×1 at 0.7460 0.6894 0.6914
O ×1 at 0.0041 0.2669 0.9457
O ×1 at 0.7200 0.4618 0.9501
O ×1 at 0.4062 0.4580 0.7245
O ×1 at 0.9956 0.7179 0.9809
Volume 147.6 Å³ per formula unit, formation energy -11.60 eV per formula unit

---

MgH7AsO4
Space group P1 (No. 1), 52 atoms in the conventional cell
Cell: a = 6.590 Å, b = 9.341 Å, c = 11.123 Å, α = 94.61 °, β = 95.60 °, γ = 99.19 °
Mg ×1 at 0.0114 0.2517 0.0368
Mg ×1 at 0.9919 0.7407 0.9600
Mg ×1 at 0.9056 0.2062 0.7768
Mg ×1 at 0.0998 0.7862 0.2206
As ×1 at 0.3247 0.0648 0.7397
As ×1 at 0.6840 0.9271 0.2722
As ×1 at 0.4453 0.2811 0.6662
As ×1 at 0.5575 0.6999 0.3254
H ×1 at 0.8260 0.4590 0.6283
H ×1 at 0.1755 0.5360 0.3680
H ×1 at 0.9039 0.9115 0.6518
H ×1 at 0.1111 0.0933 0.3461
H ×1 at 0.6550 0.3722 0.3763
H ×1 at 0.4098 0.6839 0.6668
H ×1 at 0.8435 0.1816 0.4809
H ×1 at 0.1925 0.8066 0.5212
H ×1 at 0.2363 0.1657 0.2035
H ×1 at 0.7628 0.8289 0.7901
H ×1 at 0.9692 0.3978 0.2458
H ×1 at 0.0366 0.5919 0.7531
H ×1 at 0.9126 0.4854 0.1353
H ×1 at 0.0943 0.5066 0.8645
H ×1 at 0.2174 0.0458 0.0921
H ×1 at 0.7888 0.9481 0.9010
H ×1 at 0.7518 0.6542 0.1178
H ×1 at 0.2508 0.3358 0.8803
H ×1 at 0.3544 0.8630 0.0621
H ×1 at 0.6491 0.1289 0.9348
H ×1 at 0.0284 0.4759 0.4615
H ×1 at 0.8547 0.6235 0.5977
H ×1 at 0.1822 0.2628 0.3781
H ×1 at 0.6968 0.8381 0.5737
H ×1 at 0.9250 0.1434 0.5083
H ×1 at 0.1260 0.8569 0.4961
H ×1 at 0.5823 0.3019 0.3729
H ×1 at 0.3791 0.6115 0.6311
O ×1 at 0.7923 0.1274 0.9254
O ×1 at 0.2111 0.8632 0.0713
O ×1 at 0.1113 0.3426 0.8960
O ×1 at 0.8916 0.6509 0.1007
O ×1 at 0.2249 0.1744 0.3448
O ×1 at 0.7944 0.8234 0.6401
O ×1 at 0.0894 0.4469 0.3891
O ×1 at 0.9257 0.5410 0.6068
O ×1 at 0.7147 0.3072 0.6929
O ×1 at 0.2886 0.6818 0.3017
O ×1 at 0.0571 0.0657 0.7100
O ×1 at 0.9493 0.9221 0.2939
O ×1 at 0.9308 0.3870 0.1572
O ×1 at 0.0758 0.6050 0.8416
O ×1 at 0.2170 0.1504 0.1125
O ×1 at 0.7894 0.8431 0.8793
Volume 167.4 Å³ per formula unit, formation energy -14.24 eV per formula unit

---

TiUO3
Space group Pm-3m (No. 221), 5 atoms in the conventional cell
Cell: a = 3.894 Å
U ×1 at 0.0000 0.0000 0.0000
Ti ×1 at 0.5000 0.5000 0.5000
O ×3 at 0.5000 0.5000 0.0000
Volume 59.0 Å³ per formula unit, formation energy -15.37 eV per formula unit